# Crystal structures of N2S3O2 (calculated, from a machine-learned potential, ±7 meV/atom)

a) C2/c, 118.5 Å³ per formula unit, relative energy 0 meV/atom; a = 16.194 Å, b = 4.505 Å, c = 6.571 Å, β = 98.4 °
   S (0.847, 0.776, 0.873): 1 O at 1.46 Å, 1 N at 1.53 Å
   S (0.500, 0.120, 0.750): 2 N at 1.65 Å
   N (0.569, 0.638, 0.191): 2 S at 1.53–1.65 Å
   O (0.828, 0.541, 0.384): 1 S at 1.46 Å

b) C2/c, 126.6 Å³ per formula unit, relative energy 367 meV/atom; a = 17.197 Å, b = 3.996 Å, c = 7.470 Å, β = 99.3 °
   S (0.348, 0.108, 0.194): 1 N at 1.45 Å, 1 O at 1.74 Å
   S (0.500, 0.433, 0.250): 2 O at 1.65 Å
   N (0.172, 0.168, 0.668): 1 S at 1.45 Å
   O (0.440, 0.168, 0.129): 2 S at 1.65–1.74 Å

---

# Crystal structures of N2SO4

A) P1, 122.5 Å³ per formula unit, relative energy 202 meV/atom; a = 6.309 Å, b = 8.310 Å, c = 9.533 Å, α = 83.9 °, β = 88.0 °, γ = 80.5 °
   S: 2 O at 1.43 Å
   N: 1 O at 1.16–1.22 Å, 0 to 1 N at 1.19 Å
   O: 0 to 1 S at 1.43 Å, 0 to 1 N at 1.16–1.22 Å

B) P2_12_12_1, 121.7 Å³ per formula unit, relative energy 0 meV/atom; a = 6.049 Å, b = 8.417 Å, c = 9.564 Å
   S: 4 O at 1.47 Å
   N: 1 N at 1.10 Å
   O: 1 S at 1.47 Å

---

# Crystal structures of N3S2O8 (±2 kcal/mol)

1) Cc, 235.3 Å³ per formula unit, energy above the lowest 0.0 kcal/mol; a = 10.103 Å, b = 5.329 Å, c = 17.501 Å, β = 92.9 °
   S: 3 O at 1.41 Å
   N: 0 to 1 O at 1.15 Å
   O: 0 to 1 N at 1.15 Å, 0 to 1 S at 1.41 Å
2) P1, 253.8 Å³ per formula unit, energy above the lowest 266.4 kcal/mol; a = 6.118 Å, b = 10.967 Å, c = 15.247 Å, α = 96.9 °, β = 91.2 °, γ = 90.3 °
   S: 4 O at 1.46 Å
   O: 1 S at 1.46 Å
3) P2/c, 253.8 Å³ per formula unit, energy above the lowest 266.4 kcal/mol; a = 10.805 Å, b = 6.052 Å, c = 18.336 Å, β = 122.2 °
   S: 4 O at 1.46 Å
   O: 1 S at 1.46 Å